## Lowest-energy products of mixtures of solids, 0 K (calculated)

Na2Se + Cu: no products of lower energy found
AcI3 + NdI3: no products of lower energy found
EuCl3 + Ag -> AgCl + EuCl2   -6 ± 2 kcal/mol
Tm2Se3 + Li2Se: no products of lower energy found
PuO2 + Tc2O7: no products of lower energy found
Na2S + EuS: no products of lower energy found
RhF3 + XeF6: no products of lower energy found
Li2O + La2O3: no products of lower energy found

* * *

La2O3 + 2 Er ⟶ 2 La + Er2O3   -107 ± 13 kJ/mol
Sc2O3 + Rh: no products of lower energy found
RhCl3 + TbCl3: no products of lower energy found
CsF + RbF: no products of lower energy found
K2O + Eu ⟶ 2 K + EuO   -246 ± 8 kJ/mol
LaCl3 + Tl: no products of lower energy found

* * *

Sc2O3 + V2O5 = 2 ScVO4
Formation energies (kJ/mol): Sc2O3 -1923; V2O5 -1570; ScVO4 -1784.
ΔE = 2×(-1784) − 1×(-1923) − 1×(-1570) = -75 ± 19 kJ/mol

TbCl3 + Cr: no products of lower energy found

* * *

CoBr2 + Ba = Co + BaBr2
Formation energies (kJ/mol): CoBr2 -202.7; Ba 0.0; Co 0.0; BaBr2 -747.5.
ΔE = 1×(0.0) + 1×(-747.5) − 1×(-202.7) − 1×(0.0) ≈ -545 ± 8 kJ/mol

3 Ag2Te + 2 Sc = 6 Ag + Sc2Te3
Formation energies (kJ/mol): Ag2Te -32.9; Sc 0.0; Ag 0.0; Sc2Te3 -690.5.
ΔE = 6×(0.0) + 1×(-690.5) − 3×(-32.9) − 2×(0.0) ≈ -592 ± 40 kJ/mol

PbCl2 + MnCl2: no products of lower energy found

CoF2 + ReF7 = CoF3 + ReF6
Formation energies (kJ/mol): CoF2 -673; ReF7 -1487; CoF3 -787; ReF6 -1389.
ΔE = 1×(-787) + 1×(-1389) − 1×(-673) − 1×(-1487) = -16 ± 8 kJ/mol

3 AgF + Co = Ag + Ag2F + CoF2
Formation energies (kJ/mol): AgF -204; Co 0; Ag 0; Ag2F -214; CoF2 -673.
ΔE = 1×(0) + 1×(-214) + 1×(-673) − 3×(-204) − 1×(0) = -275 ± 13 kJ/mol

PdTe2 + W: no products of lower energy found

MoTe2 + 4 Tl = Mo + 2 Tl2Te
Formation energies (kJ/mol): MoTe2 -99; Tl 0; Mo 0; Tl2Te -73.
ΔE = 1×(0) + 2×(-73) − 1×(-99) − 4×(0) = -47 ± 30 kJ/mol

5 GeS2 + 6 Y2S3 = Y12Ge5S28
Formation energies (kJ/mol): GeS2 -127.6; Y2S3 -1175.5; Y12Ge5S28 -7703.9.
ΔE = 1×(-7703.9) − 5×(-127.6) − 6×(-1175.5) ≈ -13 ± 90 kJ/mol

PaBr5 + CsBr: no products of lower energy found

3 HgO + 2 Mn = 3 Hg + Mn2O3
Formation energies (kJ/mol): HgO -89.7; Mn 0.0; Hg 0.0; Mn2O3 -986.3.
ΔE = 3×(0.0) + 1×(-986.3) − 3×(-89.7) − 2×(0.0) ≈ -717 ± 15 kJ/mol

* * *

Er2Se3 + 2 K -> 2 ErSe + K2Se   -24 ± 6 kcal/mol
SnF4 + FeF2 -> FeSnF6   -16 ± 1.3 kcal/mol
SmF3 + In: no products of lower energy found
TiF4 + 2 Ba -> Ti + 2 BaF2   -181 ± 3 kcal/mol

* * *

TiSe2 + Pm2Se3: no products of lower energy found
BaI2 + GeI4: no products of lower energy found